# Relaxed crystal structures (computed, machine-learned potential, ±0.9 kcal/mol per atom)

### TbPaO4
Space group P4/mmm (No. 123), 6 atoms in the conventional cell
Cell: a = 3.783 Å, c = 5.372 Å
Tb ×1 at 0.0000 0.0000 0.0000; neighbours 8 O at 2.35 Å
Pa ×1 at 0.5000 0.5000 0.5000; neighbours 8 O at 2.29 Å
O ×4 at 0.5000 0.0000 0.7393; neighbours 2 Pa at 2.29 Å, 2 Tb at 2.35 Å
Volume 76.9 Å³ per formula unit, formation energy -563 kcal/mol
Same arrangement of atoms: EuPaO4, HoPaO4, ScPaO4, CeUO4

### TlPaO3
Space group Pm-3m (No. 221), 5 atoms in the conventional cell
Cell: a = 4.362 Å
Pa ×1 at 0.5000 0.5000 0.5000; neighbours 6 O at 2.18 Å
Tl ×1 at 0.0000 0.0000 0.0000; neighbours 12 O at 3.08 Å
O ×3 at 0.5000 0.5000 0.0000; neighbours 2 Pa at 2.18 Å, 4 Tl at 3.08 Å
Volume 83.0 Å³ per formula unit, formation energy -338 kcal/mol
Same arrangement of atoms: RbFeF3, KPdF3, EuTiO3, RbAgO3

# Relaxed crystal structure (±4 kJ/mol per atom)

TmPaO4
Space group P4/mmm (No. 123), 6 atoms in the conventional cell
Cell: a = 3.761 Å, c = 5.304 Å
Tm ×1 at 0.5000 0.5000 0.0000; neighbours 8 O at 2.32 Å
Pa ×1 at 0.0000 0.0000 0.5000; neighbours 8 O at 2.28 Å
O ×4 at 0.0000 0.5000 0.7433; neighbours 2 Pa at 2.28 Å, 2 Tm at 2.32 Å
Volume 75.0 Å³ per formula unit, formation energy -2363 kJ/mol